# Relaxed crystal structure (calculated, ±0.07 eV/atom)

ThPt3
Space group P6_3/mmc (No. 194), 8 atoms in the conventional cell
Cell: a = 5.843 Å, c = 4.959 Å
Th ×2 at 0.3333 0.6667 0.7500; neighbours 12 Pt at 2.92–3.04 Å, 8 Th at 4.19–4.96 Å
Pt ×6 at 0.1600 0.3200 0.2500; neighbours 8 Pt at 2.81–3.04 Å, 4 Th at 2.92–3.04 Å
Volume 73.3 Å³ per formula unit, formation energy −1.044 eV/atom